Polymorphs of Na2CoGeO4 (calculated, from a machine-learned potential, ±7 meV/atom)

1) Pc, 105.9 Å³ per formula unit, relative energy 0 meV/atom; a = 5.315 Å, b = 5.606 Å, c = 8.877 Å, β = 126.8 °
   Na (0.241, 0.824, 0.251): 5 O at 2.30–3.04 Å
   Na (0.498, 0.678, 0.006): 4 O at 2.24–2.30 Å
   Co (0.001, 0.684, 0.500): 4 O at 1.96–1.98 Å
   Ge (0.760, 0.183, 0.254): 4 O at 1.75 Å
   O (0.876, 0.657, 0.956): 1 Ge at 1.76 Å, 1 Co at 1.98 Å, 2 Na at 2.30–2.33 Å
   O (0.416, 0.705, 0.549): 1 Ge at 1.75 Å, 1 Co at 1.98 Å, 2 Na at 2.27–2.31 Å
   O (0.063, 0.205, 0.229): 1 Ge at 1.76 Å, 1 Co at 1.96 Å, 2 Na at 2.24–2.30 Å
   O (0.701, 0.118, 0.778): 1 Ge at 1.76 Å, 1 Co at 1.97 Å, 3 Na at 2.28–3.04 Å

2) Pmn2_1, 105.3 Å³ per formula unit, relative energy 29 meV/atom; a = 6.379 Å, b = 6.187 Å, c = 5.337 Å
   Na (0.753, 0.164, 0.488): 4 O at 2.22–2.31 Å
   Co (0.000, 0.353, 0.996): 4 O at 1.94–2.02 Å
   Ge (0.000, 0.655, 0.501): 4 O at 1.75–1.77 Å
   O (0.500, 0.369, 0.328): 1 Ge at 1.75 Å, 1 Co at 1.94 Å, 2 Na at 2.22 Å
   O (0.000, 0.399, 0.363): 1 Ge at 1.75 Å, 1 Co at 1.98 Å, 2 Na at 2.25 Å
   O (0.228, 0.801, 0.418): 1 Ge at 1.77 Å, 1 Co at 2.02 Å, 2 Na at 2.28–2.31 Å

* * *

Polymorphs of CoGe (±0.3 kcal/mol)

A) P1, 26.4 Å³ per formula unit, energy above the lowest 10.5 kcal/mol; a = 3.746 Å, b = 4.523 Å, c = 6.885 Å, α = 91.5 °, β = 99.6 °, γ = 112.5 °
   Co (0.776, 0.029, 0.855): 6 Ge at 2.37–2.60 Å, 6 Co at 2.62–2.87 Å
   Co (0.278, 0.889, 0.144): 6 Ge at 2.41–2.59 Å, 6 Co at 2.67–2.87 Å
   Co (0.779, 0.256, 0.487): 6 Ge at 2.27–2.55 Å, 2 Co at 2.76–2.79 Å
   Co (0.538, 0.471, 0.000): 6 Ge at 2.40–2.59 Å, 6 Co at 2.62–2.78 Å
   Ge (0.003, 0.286, 0.181): 7 Co at 2.37–2.59 Å, 3 Ge at 2.70–2.87 Å
   Ge (0.063, 0.637, 0.804): 7 Co at 2.42–2.60 Å, 3 Ge at 2.59–2.76 Å
   Ge (0.759, 0.738, 0.361): 5 Co at 2.39–2.59 Å, 4 Ge at 2.70–2.87 Å
   Ge (0.304, 0.194, 0.669): 5 Co at 2.27–2.42 Å, 4 Ge at 2.59–2.83 Å

B) P2_13, 24.4 Å³ per formula unit, energy above the lowest 0.0 kcal/mol; a = 4.607 Å
   Co (0.138, 0.138, 0.138): 7 Ge at 2.37–2.58 Å, 6 Co at 2.83 Å
   Ge (0.840, 0.840, 0.840): 7 Co at 2.37–2.58 Å, 6 Ge at 2.86 Å

C) C2/m, 26.2 Å³ per formula unit, energy above the lowest 0.5 kcal/mol; a = 11.607 Å, b = 3.746 Å, c = 4.900 Å, β = 99.8 °
   Co (0.000, 0.000, 0.000): 6 Ge at 2.39–2.44 Å, 4 Co at 2.45–2.57 Å
   Co (0.500, 0.500, 0.500): 6 Ge at 2.36–2.43 Å, 4 Co at 2.45–2.58 Å
   Co (0.698, 0.500, 0.328): 7 Ge at 2.38–3.03 Å, 4 Co at 2.57–2.67 Å
   Ge (0.684, 0.500, 0.822): 6 Co at 2.43–2.50 Å, 2 Ge at 2.83 Å
   Ge (0.931, 0.500, 0.718): 7 Co at 2.36–3.03 Å

* * *

JCo2Ge, J = Mn, Fe, Cu and Zn, space group Fm-3m (No. 225) (±0.05 eV per atom)

compound: MnCo2Ge, FeCo2Ge, CuCo2Ge, ZnCo2Ge
a (Å): 5.728, 5.721, 5.660, 5.718
volume per formula unit (Å³): 47.0, 46.8, 45.3, 46.7
J–Co distance (Å): 2.48, 2.48, 2.45, 2.48
formation energy from the elements (eV per formula unit): -1.20, -0.84, -0.39, -0.70

* * *

ACrGe3, A = La, Ce, Pr, Nd and Sm, space group P6_3/mmc (No. 194)

compound: LaCrGe3, CeCrGe3, PrCrGe3, NdCrGe3, SmCrGe3
a (Å): 6.150, 6.099, 6.093, 6.083, 6.066
c (Å): 5.743, 5.693, 5.687, 5.677, 5.661
energy of formation (eV per formula unit): -2.43, -2.55, -2.53, -2.48, -2.37